# Crystal structures (computed, machine-learned potential, ±0.7 kcal/mol per atom)

### Al2O3
Space group P1 (No. 1), 80 atoms in the conventional cell
Cell: a = 5.978 Å, b = 7.216 Å, c = 21.629 Å, α = 80.77 °, β = 86.82 °, γ = 68.39 °
Al: neighbours 3 to 6 O at 1.68–2.29 Å
O: neighbours 2 to 4 Al at 1.68–2.29 Å, 0 to 1 O at 1.48–1.52 Å
Volume 53.5 Å³ per formula unit, formation energy -354 kcal/mol

### Cs2AlAuF6
Space group Fm-3m (No. 225), 40 atoms in the conventional cell
Cell: a = 8.691 Å
Cs ×8 at 0.7500 0.2500 0.2500
Al ×4 at 0.0000 0.5000 0.5000
Au ×4 at 0.5000 0.0000 0.0000
F ×24 at 0.7092 0.0000 0.5000
Volume 164.1 Å³ per formula unit, formation energy -658 kcal/mol

### TlBa2N5O10
Space group Pca2_1 (No. 29), 72 atoms in the conventional cell
Cell: a = 19.014 Å, b = 4.796 Å, c = 12.973 Å
Ba ×4 at 0.3550 0.6726 0.7497
Ba ×4 at 0.6098 0.4885 0.6286
Tl ×4 at 0.1356 0.0253 0.9089
N ×4 at 0.2611 0.0741 0.2028
N ×4 at 0.3884 0.1018 0.9526
N ×4 at 0.9818 0.4619 0.4755
N ×4 at 0.7540 0.3736 0.0022
N ×4 at 0.5163 0.8968 0.1568
O ×4 at 0.0134 0.5545 0.8884
O ×4 at 0.3034 0.6636 0.5483
O ×4 at 0.7556 0.2841 0.9113
O ×4 at 0.3662 0.1880 0.8676
O ×4 at 0.1794 0.9930 0.6722
O ×4 at 0.4063 0.6279 0.3167
O ×4 at 0.4061 0.8494 0.9535
O ×4 at 0.0065 0.8467 0.1725
O ×4 at 0.2429 0.3302 0.7181
O ×4 at 0.5789 0.8190 0.1658
Volume 295.8 Å³ per formula unit, formation energy -339 kcal/mol